Polymorphs of SmU2Se5 (computed, ±5 kJ/mol)

a) Pnma, 197.1 Å³ per formula unit, energy above the lowest 30.5 kJ/mol
   Sm: 8 Se at 2.79–3.81 Å
   U: 8 Se at 2.89–3.14 Å
   Se: 2 Sm at 2.92–3.81 Å, 4 U at 2.97–3.02 Å
   Se: 1 Sm at 2.94 Å, 4 U at 3.06–3.14 Å
   Se: 1 Sm at 2.99 Å, 4 U at 3.04–3.07 Å
   Se: 2 Sm at 2.79–2.88 Å, 2 U at 2.89–2.91 Å
b) Pna2_1, 197.6 Å³ per formula unit, energy above the lowest 0.0 kJ/mol
   Sm: 8 Se at 2.96–3.15 Å
   U: 8 Se at 2.78–3.81 Å
   U: 8 Se at 2.95–3.15 Å
   Se: 3 U at 2.78–2.98 Å, 1 Sm at 2.96 Å
   Se: 3 U at 2.78–2.95 Å, 1 Sm at 2.98 Å
   Se: 3 U at 2.97–3.05 Å, 2 Sm at 3.02–3.06 Å
   Se: 3 U at 2.89–3.15 Å, 2 Sm at 3.06–3.15 Å
   Se: 4 U at 2.91–3.81 Å, 2 Sm at 2.99–3.03 Å


Polymorphs of SmVO3 (±7 meV/atom)

1) Pnma, 57.4 Å³ per formula unit, energy above the lowest 0 meV/atom; a = 5.643 Å, b = 7.601 Å, c = 5.348 Å
   Sm (0.438, 0.750, 0.985): 9 O at 2.30–3.15 Å
   V (0.000, 0.500, 0.000): 6 O at 1.98–2.06 Å
   O (0.804, 0.451, 0.300): 2 V at 1.98–2.06 Å, 3 Sm at 2.33–2.66 Å
   O (0.968, 0.250, 0.904): 2 V at 1.98 Å, 3 Sm at 2.30–3.15 Å

2) Pm-3m, 55.9 Å³ per formula unit, energy above the lowest 148 meV/atom; a = 3.823 Å
   Sm (0.500, 0.500, 0.500): 12 O at 2.70 Å
   V (0.000, 0.000, 0.000): 6 O at 1.91 Å
   O (0.500, 0.000, 0.000): 2 V at 1.91 Å, 4 Sm at 2.70 Å


Polymorphs of SmVO4 (±4 kJ/mol)

a) I4_1/a, 73.7 Å³ per formula unit, relative energy 8.1 kJ/mol; a = 5.078 Å, c = 11.434 Å; origin choice 2
   Sm (0.500, 0.750, 0.125): 8 O at 2.41 Å
   V (0.000, 0.250, 0.125): 4 O at 1.72 Å
   O (0.138, 0.502, 0.205): 1 V at 1.72 Å, 2 Sm at 2.41 Å

b) I4_1/amd, 83.4 Å³ per formula unit, relative energy 0.0 kJ/mol; a = 7.243 Å, c = 6.359 Å; origin choice 2
   Sm (0.000, 0.750, 0.125): 8 O at 2.36–2.46 Å
   V (0.000, 0.250, 0.375): 4 O at 1.71 Å
   O (0.000, 0.069, 0.203): 1 V at 1.71 Å, 2 Sm at 2.36–2.46 Å